CaTiSi2O6 polymorphs (computed, machine-learned potential, ±7 meV/atom)

1) Pbca, 119.6 Å³ per formula unit, energy above the lowest 80 meV/atom; a = 5.245 Å, b = 19.075 Å, c = 9.562 Å
   Ca: 6 O at 2.23–2.38 Å
   Ti: 6 O at 2.09–2.44 Å
   Si: 4 O at 1.58–1.70 Å
   O: 1 to 2 Si at 1.58–1.70 Å, 1 Ti at 2.09–2.44 Å, 0 to 2 Ca at 2.23–2.38 Å
2) C2/c, 113.0 Å³ per formula unit, energy above the lowest 0 meV/atom; a = 9.999 Å, b = 8.964 Å, c = 5.171 Å, β = 102.9 °
   Ca: 8 O at 2.33–2.66 Å
   Ti: 6 O at 2.12–2.22 Å
   Si: 4 O at 1.58–1.68 Å
   O: 1 to 2 Si at 1.58–1.68 Å, 1 to 2 Ca at 2.33–2.66 Å, 0 to 2 Ti at 2.12–2.22 Å

* * *

NaCa2TiSi2O8F polymorphs (±2 kcal/mol)

1) P1, 195.6 Å³ per formula unit, relative energy 0.0 kcal/mol
   Na: 6 O at 2.25–2.78 Å, 0 to 2 F at 2.59–2.74 Å
   Ca: 6 O at 2.26–2.72 Å, 0 to 1 F at 2.70–3.00 Å
   Ti: 4 to 6 O at 1.73–2.49 Å
   Si: 3 O at 1.56–1.61 Å, 1 F at 1.73–1.79 Å
   O: 0 to 2 Ti at 1.73–2.49 Å, 0 to 2 Na at 2.25–2.78 Å, 0 to 3 Ca at 2.26–2.72 Å, 0 to 1 Si at 1.56–1.61 Å
   F: 2 Si at 1.73–1.79 Å, 1 Ca at 2.70–3.00 Å, 0 to 1 Na at 2.59–2.74 Å

2) P1, 202.0 Å³ per formula unit, relative energy 8.6 kcal/mol
   Na: 6 O at 2.22–3.03 Å
   Ca: 6 O at 2.24–2.57 Å, 0 to 2 F at 2.52–3.02 Å
   Ti: 4 O at 1.74–1.91 Å
   Si: 3 O at 1.56–1.60 Å, 1 F at 1.75–1.79 Å
   O: 0 to 1 Ti at 1.74–1.91 Å, 0 to 3 Ca at 2.24–2.57 Å, 0 to 2 Na at 2.22–3.03 Å, 0 to 1 Si at 1.56–1.60 Å
   F: 2 Si at 1.75–1.79 Å, 1 to 2 Ca at 2.52–3.02 Å

* * *

Crystal structures (±0.03 eV per atom)

Ca2Ti6N2O11
Space group Cm (No. 8), 42 atoms in the conventional cell
Cell: a = 14.676 Å, b = 3.766 Å, c = 9.207 Å, β = 99.28 °
Ca ×2 at 0.9613 0.5000 0.2342; neighbours 10 O at 2.42–3.11 Å
Ca ×2 at 0.5501 0.0000 0.7703; neighbours 7 O at 2.45–2.99 Å, 2 N at 2.70 Å
Ti ×2 at 0.8791 0.0000 0.9044; neighbours 5 O at 1.89–2.15 Å, 1 N at 1.95 Å
Ti ×2 at 0.8391 0.0000 0.5752; neighbours 5 O at 1.81–2.20 Å, 1 N at 2.07 Å
Ti ×2 at 0.7765 0.0000 0.2420; neighbours 6 O at 1.82–2.10 Å
Ti ×2 at 0.7318 0.5000 0.7545; neighbours 3 O at 1.84–2.28 Å, 3 N at 1.90–1.96 Å
Ti ×2 at 0.6660 0.5000 0.4396; neighbours 1 N at 1.80 Å, 5 O at 1.89–2.36 Å
Ti ×2 at 0.6235 0.5000 0.0903; neighbours 6 O at 1.78–2.13 Å
N ×2 at 0.7695 0.0000 0.7539; neighbours 4 Ti at 1.95–2.07 Å
N ×2 at 0.6225 0.5000 0.6120; neighbours 2 Ti at 1.80–1.90 Å, 2 Ca at 2.70 Å
O ×2 at 0.9434 0.0000 0.7101; neighbours 2 Ti at 1.81–2.15 Å, 2 Ca at 2.45 Å
O ×2 at 0.8825 0.0000 0.3886; neighbours 2 Ti at 1.89–1.93 Å, 2 Ca at 2.73 Å
O ×2 at 0.8532 0.0000 0.1046; neighbours 2 Ti at 1.82–1.94 Å, 2 Ca at 2.62 Å
O ×2 at 0.8743 0.5000 0.8957; neighbours 3 Ti at 1.89–2.28 Å, 1 Ca at 2.99 Å
O ×2 at 0.8039 0.5000 0.5679; neighbours 4 Ti at 1.95–2.17 Å
O ×2 at 0.7500 0.5000 0.2413; neighbours 4 Ti at 1.92–2.36 Å, 1 Ca at 3.11 Å
O ×2 at 0.7065 0.0000 0.4236; neighbours 4 Ti at 1.99–2.20 Å
O ×2 at 0.6473 0.0000 0.1176; neighbours 3 Ti at 1.92–2.05 Å, 1 Ca at 3.09 Å
O ×2 at 0.6668 0.5000 0.9090; neighbours 2 Ti at 1.84–1.88 Å, 2 Ca at 2.72 Å
O ×2 at 0.5658 0.5000 0.2828; neighbours 2 Ti at 1.89–2.08 Å, 2 Ca at 2.42 Å
O ×2 at 0.5087 0.5000 0.9930; neighbours 2 Ti at 1.78–1.94 Å, 4 Ca at 2.92–3.08 Å
Volume 251.1 Å³ per formula unit, formation energy −62.60 eV per formula unit

---

Ca2Ti6N2O11
Space group Cm (No. 8), 42 atoms in the conventional cell
Cell: a = 14.787 Å, b = 3.737 Å, c = 9.355 Å, β = 99.62 °
Ca ×2 at 0.4587 0.0000 0.1938; neighbours 7 O at 2.45–3.14 Å, 3 N at 2.63–2.96 Å
Ca ×2 at 0.0459 0.5000 0.7402; neighbours 7 O at 2.52–2.92 Å
Ti ×2 at 0.3801 0.5000 0.9104; neighbours 3 N at 1.81–1.95 Å, 3 O at 2.06–2.33 Å
Ti ×2 at 0.3272 0.5000 0.5696; neighbours 6 O at 1.78–2.20 Å
Ti ×2 at 0.2674 0.5000 0.2449; neighbours 6 O at 1.75–2.19 Å
Ti ×2 at 0.2341 0.0000 0.7740; neighbours 1 N at 1.85 Å, 5 O at 1.86–2.26 Å
Ti ×2 at 0.1529 0.0000 0.4366; neighbours 6 O at 1.79–2.28 Å
Ti ×2 at 0.1170 0.0000 0.0783; neighbours 1 N at 1.80 Å, 5 O at 1.89–2.31 Å
N ×2 at 0.3428 0.0000 0.9039; neighbours 3 Ti at 1.85–1.95 Å, 1 Ca at 2.96 Å
N ×2 at 0.4955 0.5000 0.0136; neighbours 2 Ti at 1.80–1.81 Å, 2 Ca at 2.63 Å
O ×2 at 0.4282 0.5000 0.7156; neighbours 2 Ti at 1.85–2.06 Å, 2 Ca at 2.54 Å
O ×2 at 0.3716 0.5000 0.4036; neighbours 2 Ti at 1.78–1.95 Å, 2 Ca at 3.14 Å
O ×2 at 0.3416 0.5000 0.1170; neighbours 2 Ti at 1.75–2.10 Å, 2 Ca at 2.57 Å
O ×2 at 0.2909 0.0000 0.5810; neighbours 4 Ti at 1.95–2.25 Å
O ×2 at 0.2373 0.0000 0.2543; neighbours 4 Ti at 1.93–2.28 Å
O ×2 at 0.2439 0.5000 0.7434; neighbours 4 Ti at 1.90–2.33 Å, 1 Ca at 2.92 Å
O ×2 at 0.1952 0.5000 0.4314; neighbours 4 Ti at 1.97–2.19 Å
O ×2 at 0.1432 0.5000 0.1155; neighbours 3 Ti at 1.93–2.02 Å, 1 Ca at 2.94 Å
O ×2 at 0.1408 0.0000 0.8857; neighbours 2 Ti at 1.86–1.89 Å, 2 Ca at 2.58 Å
O ×2 at 0.1067 0.0000 0.6020; neighbours 2 Ti at 1.79–2.26 Å, 2 Ca at 2.52 Å
O ×2 at 0.0574 0.0000 0.2913; neighbours 2 Ti at 1.79–2.31 Å, 2 Ca at 2.45 Å
Volume 254.8 Å³ per formula unit, formation energy −62.55 eV per formula unit

---

Ca2Ti6N2O11
Space group Cm (No. 8), 42 atoms in the conventional cell
Cell: a = 14.723 Å, b = 3.752 Å, c = 9.359 Å, β = 100.17 °
Ca ×2 at 0.0549 0.5000 0.7358; neighbours 5 O at 2.48–2.90 Å, 2 N at 2.52 Å
Ca ×2 at 0.4661 0.0000 0.2020; neighbours 10 O at 2.42–3.04 Å
Ti ×2 at 0.1253 0.0000 0.0735; neighbours 6 O at 1.77–2.51 Å
Ti ×2 at 0.1620 0.0000 0.4344; neighbours 5 O at 1.77–2.26 Å, 1 N at 2.21 Å
Ti ×2 at 0.2401 0.0000 0.7494; neighbours 1 N at 1.87 Å, 5 O at 1.89–2.09 Å
Ti ×2 at 0.2741 0.5000 0.2416; neighbours 6 O at 1.73–2.22 Å
Ti ×2 at 0.3372 0.5000 0.5684; neighbours 3 O at 1.84–2.41 Å, 3 N at 1.90–1.98 Å
Ti ×2 at 0.3893 0.5000 0.8926; neighbours 1 N at 1.85 Å, 5 O at 1.88–2.24 Å
N ×2 at 0.2963 0.0000 0.5846; neighbours 4 Ti at 1.87–2.21 Å
N ×2 at 0.4392 0.5000 0.7248; neighbours 2 Ti at 1.85–1.90 Å, 2 Ca at 2.52 Å
O ×2 at 0.0592 0.0000 0.3036; neighbours 2 Ti at 1.77–2.51 Å, 2 Ca at 2.42 Å
O ×2 at 0.1204 0.0000 0.6125; neighbours 2 Ti at 1.87–1.99 Å, 2 Ca at 2.48 Å
O ×2 at 0.1461 0.0000 0.8924; neighbours 2 Ti at 1.77–2.09 Å, 2 Ca at 2.60 Å
O ×2 at 0.1396 0.5000 0.1162; neighbours 3 Ti at 1.92–2.12 Å, 1 Ca at 2.81 Å
O ×2 at 0.1991 0.5000 0.4271; neighbours 4 Ti at 1.96–2.22 Å
O ×2 at 0.2544 0.5000 0.7684; neighbours 4 Ti at 1.89–2.41 Å, 1 Ca at 2.90 Å
O ×2 at 0.2379 0.0000 0.2442; neighbours 4 Ti at 1.95–2.26 Å
O ×2 at 0.3573 0.0000 0.8983; neighbours 3 Ti at 1.94–2.02 Å, 1 Ca at 3.01 Å
O ×2 at 0.3417 0.5000 0.1076; neighbours 2 Ti at 1.73–2.24 Å, 2 Ca at 2.66 Å
O ×2 at 0.3778 0.5000 0.3933; neighbours 2 Ti at 1.84–1.89 Å, 2 Ca at 3.04 Å
O ×2 at 0.4991 0.5000 0.0292; neighbours 2 Ti at 1.83–1.88 Å, 2 Ca at 2.58 Å
Volume 254.5 Å³ per formula unit, formation energy −62.46 eV per formula unit

* * *

Ca8Mn7TiO22 polymorphs (±20 kJ/mol)

1) P1, 424.0 Å³ per formula unit, energy above the lowest 32.0 kJ/mol
   Ca: 8 to 11 O at 2.28–3.14 Å
   Ti: 5 O at 1.74–1.94 Å
   Mn: 5 to 6 O at 1.88–1.98 Å
   O: 0 to 1 Ti at 1.74–1.94 Å, 1 to 2 Mn at 1.88–1.98 Å, 3 to 4 Ca at 2.28–3.14 Å

2) P1, 431.6 Å³ per formula unit, energy above the lowest 0.0 kJ/mol
   Ca: 6 to 12 O at 2.20–3.14 Å
   Ti: 4 to 6 O at 1.77–2.66 Å
   Mn: 4 to 6 O at 1.80–2.39 Å
   O: 0 to 2 Mn at 1.80–2.39 Å, 2 to 4 Ca at 2.20–3.14 Å, 0 to 2 Ti at 1.77–2.66 Å

* * *

Ca8Mn5Ti3O21 polymorphs (±6 kcal/mol)

a) P1, 448.5 Å³ per formula unit, energy above the lowest 0.0 kcal/mol; a = 7.510 Å, b = 7.615 Å, c = 7.843 Å, α = 90.8 °, β = 90.0 °, γ = 90.2 °
   Ca: 7 to 9 O at 2.26–3.15 Å
   Ti: 5 O at 1.81–1.98 Å
   Mn: 5 to 6 O at 1.85–2.28 Å
   O: 0 to 2 Ti at 1.81–1.98 Å, 2 to 4 Ca at 2.26–3.15 Å, 0 to 2 Mn at 1.85–2.28 Å
b) P1, 452.7 Å³ per formula unit, energy above the lowest 1.3 kcal/mol; a = 10.883 Å, b = 10.940 Å, c = 15.212 Å, α = 89.7 °, β = 89.8 °, γ = 88.9 °
   Ca: 7 to 11 O at 2.20–3.11 Å
   Ti: 4 to 6 O at 1.74–2.49 Å
   Mn: 4 to 6 O at 1.82–2.47 Å
   O: 0 to 2 Mn at 1.82–2.47 Å, 2 to 4 Ca at 2.20–3.11 Å, 0 to 2 Ti at 1.74–2.49 Å

* * *

Ca2Ti6N2O11 polymorphs (±7 meV/atom)

1) Cm, 251.1 Å³ per formula unit, relative energy 11 meV/atom; a = 14.676 Å, b = 3.766 Å, c = 9.207 Å, β = 99.3 °
   Ca: 7 to 10 O at 2.42–3.11 Å, 0 to 2 N at 2.70 Å
   Ti: 3 to 6 O at 1.78–2.36 Å, 0 to 3 N at 1.80–2.07 Å
   N: 2 to 4 Ti at 1.80–2.07 Å, 0 to 2 Ca at 2.70 Å
   O: 2 to 4 Ti at 1.78–2.36 Å, 0 to 4 Ca at 2.42–3.11 Å

2) Cm, 254.5 Å³ per formula unit, relative energy 18 meV/atom; a = 14.723 Å, b = 3.752 Å, c = 9.359 Å, β = 100.2 °
   Ca: 5 to 10 O at 2.42–3.04 Å, 0 to 2 N at 2.52 Å
   Ti: 3 to 6 O at 1.73–2.51 Å, 0 to 3 N at 1.85–2.21 Å
   N: 2 to 4 Ti at 1.85–2.21 Å, 0 to 2 Ca at 2.52 Å
   O: 2 to 4 Ti at 1.73–2.51 Å, 0 to 2 Ca at 2.42–3.04 Å

3) Cm, 254.8 Å³ per formula unit, relative energy 14 meV/atom; a = 14.787 Å, b = 3.737 Å, c = 9.355 Å, β = 99.6 °
   Ca: 7 O at 2.45–3.14 Å, 0 to 3 N at 2.63–2.96 Å
   Ti: 0 to 3 N at 1.80–1.95 Å, 3 to 6 O at 1.75–2.33 Å
   N: 2 to 3 Ti at 1.80–1.95 Å, 1 to 2 Ca at 2.63–2.96 Å
   O: 2 to 4 Ti at 1.75–2.33 Å, 0 to 2 Ca at 2.45–3.14 Å

4) Cm, 252.3 Å³ per formula unit, relative energy 0 meV/atom; a = 14.567 Å, b = 3.784 Å, c = 9.315 Å, β = 100.6 °
   Ca: 6 to 7 O at 2.46–2.79 Å, 1 N at 2.73–2.92 Å
   Ti: 3 to 6 O at 1.76–2.33 Å, 0 to 3 N at 1.90–2.09 Å, 0 to 2 Ti at 2.84 Å
   N: 3 to 4 Ti at 1.90–2.09 Å, 1 Ca at 2.73–2.92 Å
   O: 2 to 4 Ti at 1.76–2.33 Å, 0 to 2 Ca at 2.46–2.79 Å

* * *

CaTiO2 polymorphs

a) C2/m, 59.2 Å³ per formula unit, energy above the lowest 140 meV/atom
   Ca: 4 O at 2.26–2.33 Å
   Ca: 4 O at 2.30–2.37 Å
   Ti: 4 O at 2.02–2.12 Å, 1 Ti at 2.75 Å
   Ti: 6 O at 1.95–2.15 Å
   O: 3 Ti at 1.95–2.02 Å, 1 Ca at 2.37 Å
   O: 3 Ti at 1.98–2.15 Å, 2 Ca at 2.30 Å
   O: 2 Ti at 2.12 Å, 3 Ca at 2.33 Å
   O: 2 Ti at 2.05 Å, 2 Ca at 2.26 Å

b) C2/m, 50.5 Å³ per formula unit, energy above the lowest 0 meV/atom
   Ca: 6 O at 2.21–2.47 Å
   Ca: 6 O at 2.31–2.40 Å
   Ti: 4 O at 1.93–2.13 Å, 2 Ti at 2.90 Å
   Ti: 5 O at 2.10–2.20 Å, 2 Ti at 2.90 Å
   O: 3 Ti at 2.13–2.19 Å, 3 Ca at 2.34–2.47 Å
   O: 3 Ti at 1.93–2.10 Å, 2 Ca at 2.40 Å
   O: 1 Ti at 2.06 Å, 4 Ca at 2.25–2.35 Å
   O: 2 Ti at 2.20 Å, 3 Ca at 2.21–2.31 Å

c) C2/m, 52.7 Å³ per formula unit, energy above the lowest 154 meV/atom
   Ca: 5 O at 2.32–2.38 Å
   Ca: 4 O at 2.29–2.47 Å
   Ti: 6 O at 2.06–2.61 Å, 2 Ti at 2.81 Å
   Ti: 6 O at 1.92–2.15 Å
   O: 3 Ti at 1.92–2.13 Å, 1 Ca at 2.29 Å
   O: 2 Ti at 2.10 Å, 3 Ca at 2.30–2.37 Å
   O: 3 Ti at 2.06–2.16 Å, 3 Ca at 2.32–2.47 Å
   O: 4 Ti at 2.10–2.61 Å, 2 Ca at 2.38 Å

* * *

CaTiSiO5 polymorphs (±1.2 kcal/mol)

1) P2_1/c, 91.3 Å³ per formula unit, relative energy 0.0 kcal/mol; a = 6.536 Å, b = 8.679 Å, c = 7.045 Å, β = 113.9 °
   Ca (0.751, 0.918, 0.740): 8 O at 2.26–3.14 Å
   Ti (0.751, 0.255, 0.484): 6 O at 1.75–2.02 Å
   Si (0.251, 0.068, 0.752): 4 O at 1.63 Å
   O (0.647, 0.461, 0.880): 1 Si at 1.64 Å, 1 Ti at 2.02 Å, 2 Ca at 2.42–2.57 Å
   O (0.853, 0.038, 0.117): 1 Si at 1.63 Å, 1 Ti at 2.01 Å, 2 Ca at 2.40–2.67 Å
   O (0.437, 0.316, 0.412): 1 Si at 1.63 Å, 1 Ti at 1.98 Å, 1 Ca at 2.39 Å
   O (0.750, 0.322, 0.250): 2 Ti at 1.75–1.99 Å, 1 Ca at 2.26 Å
   O (0.066, 0.316, 0.090): 1 Si at 1.63 Å, 1 Ti at 1.99 Å, 2 Ca at 2.41–3.14 Å

2) P2_1/c, 102.0 Å³ per formula unit, relative energy 181.2 kcal/mol; a = 6.399 Å, b = 9.459 Å, c = 8.562 Å, β = 128.1 °
   Ca (0.860, 0.450, 0.128): 8 O at 2.31–2.62 Å
   Ti (0.423, 0.263, 0.562): 4 O at 1.71–2.12 Å
   Si (0.373, 0.912, 0.080): 3 O at 1.65–1.77 Å
   O (0.383, 0.142, 0.397): 1 Ti at 1.71 Å, 2 Ca at 2.31–2.56 Å
   O (0.838, 0.855, 0.414): 1 O at 1.50 Å, 1 Ti at 2.12 Å, 2 Ca at 2.35–2.55 Å
   O (0.785, 0.564, 0.515): 1 Si at 1.65 Å, 1 Ti at 1.95 Å, 1 Ca at 2.44 Å
   O (0.325, 0.481, 0.208): 1 O at 1.50 Å, 1 Si at 1.77 Å, 2 Ca at 2.43–2.62 Å
   O (0.290, 0.680, 0.700): 1 Si at 1.67 Å, 1 Ti at 1.88 Å, 1 Ca at 2.52 Å

* * *

CaTi2O4 polymorphs (±7 meV/atom)

a) I4_1/a, 87.4 Å³ per formula unit, relative energy 88 meV/atom
   Ca: 4 O at 2.19 Å
   Ti: 6 O at 1.99–2.12 Å
   O: 3 Ti at 1.99–2.12 Å, 1 Ca at 2.19 Å

b) Cmcm, 74.8 Å³ per formula unit, relative energy 0 meV/atom
   Ca: 9 O at 2.33–3.10 Å
   Ti: 6 O at 1.96–2.12 Å, 1 Ti at 2.74 Å
   O: 2 to 4 Ti at 1.96–2.12 Å, 2 to 3 Ca at 2.33–3.10 Å

c) P1, 87.4 Å³ per formula unit, relative energy 107 meV/atom
   Ca: 4 to 6 O at 2.16–2.36 Å
   Ti: 4 to 6 O at 1.93–2.27 Å
   O: 2 to 4 Ti at 1.93–2.27 Å, 0 to 2 Ca at 2.16–2.36 Å

d) Imma, 85.4 Å³ per formula unit, relative energy 218 meV/atom
   Ca: 6 O at 2.27–2.33 Å
   Ti: 4 to 6 O at 1.82–2.19 Å
   O: 2 to 3 Ti at 1.82–2.19 Å, 1 to 2 Ca at 2.27–2.33 Å

* * *

Ca8Mn5Ti3O23 polymorphs (±6 kcal/mol)

A) P1, 431.8 Å³ per formula unit, relative energy 0.0 kcal/mol; a = 10.649 Å, b = 10.701 Å, c = 15.159 Å, α = 90.0 °, β = 90.1 °, γ = 90.6 °
   Ca: 8 to 12 O at 2.23–3.15 Å
   Ti: 4 to 6 O at 1.76–2.28 Å
   Mn: 4 to 6 O at 1.82–2.19 Å
   O: 0 to 2 Ti at 1.76–2.28 Å, 2 to 4 Ca at 2.23–3.15 Å, 0 to 2 Mn at 1.82–2.19 Å
B) P1, 432.1 Å³ per formula unit, relative energy 10.5 kcal/mol; a = 7.509 Å, b = 7.576 Å, c = 7.596 Å, α = 90.0 °, β = 90.5 °, γ = 90.1 °
   Ca: 9 to 12 O at 2.28–3.14 Å
   Ti: 5 to 6 O at 1.79–2.00 Å
   Mn: 6 O at 1.83–2.37 Å
   O: 0 to 2 Ti at 1.79–2.00 Å, 2 to 4 Ca at 2.28–3.14 Å, 0 to 2 Mn at 1.83–2.37 Å